## Relaxed crystal structures (computed, ±0.03 eV/atom)

### K4CO4
Space group I-4 (No. 82), 18 atoms in the conventional cell
Cell: a = 7.301 Å, c = 5.344 Å
K ×8 at 0.3810 0.7280 0.8256; neighbours 6 O at 2.50–3.25 Å
C ×2 at 0.5000 0.0000 0.2500; neighbours 4 O at 1.41 Å
O ×8 at 0.3455 0.0384 0.0992; neighbours 1 C at 1.41 Å, 6 K at 2.50–3.25 Å
Volume 142.4 Å³ per formula unit, formation energy -1.543 eV/atom

---

### Li4Co2MnO7
Space group C2/m (No. 12), 56 atoms in the conventional cell
Cell: a = 32.498 Å, b = 2.818 Å, c = 4.975 Å, β = 92.00 °
Li ×4 at 0.9348 0.0000 0.6559; neighbours 6 O at 1.87–2.30 Å
Li ×2 at 0.0000 0.5000 0.5000; neighbours 6 O at 2.13–2.18 Å
Li ×4 at 0.1401 0.5000 0.2128; neighbours 6 O at 1.98–2.18 Å
Li ×4 at 0.2147 0.0000 0.0787; neighbours 6 O at 2.06–2.13 Å
Li ×2 at 0.0000 0.0000 0.0000; neighbours 6 O at 2.04 Å
Mn ×4 at 0.8571 0.0000 0.2839; neighbours 6 O at 1.85–1.96 Å, 2 Mn at 2.82 Å
Co ×4 at 0.9303 0.5000 0.1418; neighbours 6 O at 1.80–2.06 Å
Co ×4 at 0.2151 0.5000 0.5724; neighbours 6 O at 1.90–1.93 Å
O ×4 at 0.8883 0.5000 0.4417; neighbours 2 Mn at 1.89 Å, 3 Li at 1.98–2.30 Å, 1 Co at 2.06 Å
O ×4 at 0.9597 0.0000 0.3054; neighbours 2 Co at 1.87 Å, 4 Li at 1.95–2.13 Å
O ×4 at 0.0398 0.5000 0.1556; neighbours 1 Co at 1.80 Å, 5 Li at 1.87–2.18 Å
O ×4 at 0.1087 0.0000 0.0049; neighbours 1 Mn at 1.85 Å, 3 Li at 2.00–2.24 Å, 2 Co at 2.02 Å
O ×4 at 0.1786 0.5000 0.8709; neighbours 1 Co at 1.93 Å, 2 Mn at 1.96 Å, 3 Li at 2.09–2.15 Å
O ×4 at 0.2489 0.0000 0.7199; neighbours 3 Co at 1.90–1.92 Å, 3 Li at 2.08–2.13 Å
O ×4 at 0.8190 0.0000 0.5782; neighbours 2 Co at 1.93 Å, 1 Mn at 1.95 Å, 3 Li at 2.06–2.18 Å
Volume 113.8 Å³ per formula unit, formation energy -1.848 eV/atom

---

### YbIn2S4
Space group Cccm (No. 66), 28 atoms in the conventional cell
Cell: a = 6.488 Å, b = 10.032 Å, c = 10.124 Å
Yb ×4 at 0.0000 0.0000 0.2500; neighbours 8 S at 2.96–3.06 Å
In ×8 at 0.0040 0.7190 0.0000; neighbours 5 S at 2.42–3.42 Å
S ×8 at 0.7872 0.9313 0.0000; neighbours 3 In at 2.42–3.42 Å, 2 Yb at 2.96 Å
S ×8 at 0.7500 0.7500 0.3163; neighbours 2 In at 2.47 Å, 2 Yb at 3.06 Å
Volume 164.7 Å³ per formula unit, formation energy -1.195 eV/atom

## Relaxed crystal structures (±5 kJ/mol per atom)

### YH24C9N6Cl3O3
Space group R-3 (No. 148), 276 atoms in the conventional cell
Cell: a = 13.746 Å, c = 17.651 Å
Y ×3 at 0.3333 0.6667 0.1667; neighbours 6 O at 2.21 Å
Y ×3 at 0.3333 0.6667 0.6667; neighbours 6 Cl at 2.62 Å
H ×18 at 0.0725 0.8127 0.0663; neighbours 1 N at 1.01 Å
H ×18 at 0.5270 0.5980 0.9655; neighbours 1 C at 1.09 Å
H ×18 at 0.5469 0.5832 0.1267; neighbours 1 C at 1.09 Å
H ×18 at 0.9248 0.3206 0.1569; neighbours 1 C at 1.09 Å
H ×18 at 0.0655 0.3551 0.1713; neighbours 1 C at 1.09 Å
H ×18 at 0.1441 0.3350 0.9701; neighbours 1 N at 1.01 Å
H ×18 at 0.1755 0.6572 0.4307; neighbours 1 C at 1.09 Å
H ×18 at 0.2088 0.5753 0.9925; neighbours 1 C at 1.09 Å
C ×18 at 0.2866 0.3418 0.1628; neighbours 3 H at 1.09 Å, 1 N at 1.45 Å
C ×18 at 0.5030 0.6626 0.9619; neighbours 3 H at 1.09 Å, 1 N at 1.45 Å
C ×18 at 0.5754 0.8082 0.0606; neighbours 1 O at 1.26 Å, 2 N at 1.34 Å
N ×18 at 0.1772 0.4110 0.9958; neighbours 1 H at 1.01 Å, 2 C at 1.34–1.45 Å
N ×18 at 0.0993 0.7629 0.0892; neighbours 1 H at 1.01 Å, 2 C at 1.34–1.45 Å
Cl ×18 at 0.9444 0.1213 0.0846; neighbours 1 Y at 2.62 Å
O ×18 at 0.4308 0.6155 0.2391; neighbours 1 C at 1.26 Å, 1 Y at 2.21 Å
Volume 481.4 Å³ per formula unit, formation energy -2453 kJ/mol

### YbPd2P2
Space group I4/mmm (No. 139), 10 atoms in the conventional cell
Cell: a = 4.071 Å, c = 9.738 Å
Yb ×2 at 0.5000 0.5000 0.5000; neighbours 8 P at 3.07 Å, 8 Pd at 3.17 Å, 4 Yb at 4.07 Å
P ×4 at 0.5000 0.5000 0.8893; neighbours 1 P at 2.16 Å, 4 Pd at 2.45 Å, 4 Yb at 3.07 Å
Pd ×4 at 0.5000 0.0000 0.7500; neighbours 4 P at 2.45 Å, 4 Pd at 2.88 Å, 4 Yb at 3.17 Å
Volume 80.7 Å³ per formula unit, formation energy -446 kJ/mol